Relaxed crystal structures (calculated, from a machine-learned potential, ±6 kJ/mol per atom)

### ThZr3
Space group P4/mmm (No. 123), 4 atoms in the conventional cell
Cell: a = 3.282 Å, c = 9.365 Å
Th ×1 at 0.5000 0.5000 0.0000
Zr ×2 at 0.0000 0.0000 0.7303
Zr ×1 at 0.5000 0.5000 0.5000
Volume 100.9 Å³ per formula unit, formation energy 33 kJ/mol

### Ti
Space group P1 (No. 1), 100 atoms in the conventional cell
Cell: a = 11.647 Å, b = 12.111 Å, c = 12.523 Å, α = 92.03 °, β = 93.31 °, γ = 93.87 °
Ti: neighbours 12 to 18 Ti at 2.49–4.00 Å
Volume 17.6 Å³ per formula unit, formation energy 13 kJ/mol

### Ti
Space group Im-3m (No. 229), 2 atoms in the conventional cell
Cell: a = 3.271 Å
Ti ×2 at 0.0000 0.0000 0.0000
Volume 17.5 Å³ per formula unit, formation energy 14 kJ/mol

### Ti
Space group P6_3/mmc (No. 194), 2 atoms in the conventional cell
Cell: a = 2.943 Å, c = 4.665 Å
Ti ×2 at 0.3333 0.6667 0.2500
Volume 17.5 Å³ per formula unit, formation energy 0 kJ/mol

### Ti
Space group P1 (No. 1), 100 atoms in the conventional cell
Cell: a = 11.432 Å, b = 12.033 Å, c = 12.844 Å, α = 94.09 °, β = 90.56 °, γ = 90.97 °
Ti: neighbours 13 to 17 Ti at 2.50–4.00 Å
Volume 17.6 Å³ per formula unit, formation energy 13 kJ/mol

### Ti
Space group P1 (No. 1), 100 atoms in the conventional cell
Cell: a = 12.025 Å, b = 12.225 Å, c = 12.712 Å, α = 83.02 °, β = 72.27 °, γ = 83.28 °
Ti: neighbours 12 to 16 Ti at 2.45–4.00 Å
Volume 17.6 Å³ per formula unit, formation energy 7 kJ/mol